NdY3 polymorphs (calculated, ±7 meV/atom)

1) I4/mmm, 131.0 Å³ per formula unit, energy above the lowest 27 meV/atom; a = 5.091 Å, c = 10.112 Å
   Nd (0.500, 0.500, 0.500): 12 Y at 3.59 Å
   Y (0.500, 0.000, 0.750): 4 Nd at 3.59 Å, 8 Y at 3.59 Å
   Y (0.500, 0.500, 0.000): 8 Y at 3.59 Å, 4 Nd at 3.60 Å

2) Pm-3m, 131.1 Å³ per formula unit, energy above the lowest 29 meV/atom; a = 5.081 Å
   Nd (0.000, 0.000, 0.000): 12 Y at 3.59 Å
   Y (0.000, 0.500, 0.500): 8 Y at 3.59 Å, 4 Nd at 3.59 Å

3) P6_3/mmc, 132.8 Å³ per formula unit, energy above the lowest 0 meV/atom; a = 7.306 Å, c = 5.746 Å
   Nd (0.333, 0.667, 0.750): 12 Y at 3.57–3.65 Å
   Y (0.166, 0.332, 0.250): 8 Y at 3.56–3.66 Å, 4 Nd at 3.57–3.65 Å

---

Ni polymorphs (±0.15 kcal/mol)

A) Im-3m, 10.7 Å³ per formula unit, energy above the lowest 1.9 kcal/mol; a = 2.777 Å
   Ni (0.000, 0.000, 0.000): 14 Ni at 2.41–2.78 Å

B) P6/mmm, 11.6 Å³ per formula unit, energy above the lowest 10.0 kcal/mol; a = 2.395 Å, c = 2.328 Å
   Ni (0.000, 0.000, 0.000): 8 Ni at 2.33–2.39 Å

C) P6_3/mmc, 10.7 Å³ per formula unit, energy above the lowest 0.5 kcal/mol; a = 2.469 Å, c = 4.046 Å
   Ni (0.333, 0.667, 0.250): 12 Ni at 2.47 Å

D) Fm-3m, 10.6 Å³ per formula unit, energy above the lowest 0.0 kcal/mol; a = 3.492 Å
   Ni (0.000, 0.000, 0.000): 12 Ni at 2.47 Å

---

Ni2As2O7 polymorphs (±1.7 kcal/mol)

A) C2/m, 125.5 Å³ per formula unit, energy above the lowest 2.2 kcal/mol; a = 6.441 Å, b = 8.448 Å, c = 4.715 Å, β = 101.9 °
   Ni: 6 O at 2.06–2.14 Å
   As: 4 O at 1.67–1.69 Å
   O: 1 to 2 As at 1.67–1.69 Å, 0 to 2 Ni at 2.06–2.14 Å
B) P1, 124.0 Å³ per formula unit, energy above the lowest 0.0 kcal/mol; a = 5.264 Å, b = 7.531 Å, c = 10.132 Å, α = 72.8 °, β = 75.8 °, γ = 85.0 °
   Ni: 6 O at 1.96–2.20 Å
   As: 4 to 5 O at 1.62–2.16 Å
   O: 1 to 2 As at 1.62–2.16 Å, 0 to 2 Ni at 1.96–2.20 Å

---

Ni2AuIn polymorphs (±0.6 kcal/mol)

a) Fm-3m, 56.7 Å³ per formula unit, relative energy 0.1 kcal/mol; a = 6.098 Å
   In (0.500, 0.000, 0.000): 8 Ni at 2.64 Å, 6 Au at 3.05 Å
   Ni (0.750, 0.250, 0.250): 4 Au at 2.64 Å, 4 In at 2.64 Å, 6 Ni at 3.05 Å
   Au (0.000, 0.000, 0.000): 8 Ni at 2.64 Å, 6 In at 3.05 Å
b) I4/mmm, 56.7 Å³ per formula unit, relative energy 0.0 kcal/mol; a = 4.101 Å, c = 6.747 Å
   In (0.500, 0.500, 0.500): 8 Ni at 2.66 Å, 6 Au at 2.90–3.37 Å
   Ni (0.000, 0.500, 0.750): 4 In at 2.66 Å, 4 Au at 2.66 Å, 4 Ni at 2.90 Å
   Au (0.500, 0.500, 0.000): 8 Ni at 2.66 Å, 6 In at 2.90–3.37 Å

---

Ni2CuGa polymorphs (±3 kJ/mol)

1) I4/mmm, 45.9 Å³ per formula unit, energy above the lowest 0.0 kJ/mol
   Ga: 8 Ni at 2.48 Å, 4 Cu at 2.66 Å
   Cu: 8 Ni at 2.48 Å, 4 Ga at 2.66 Å
   Ni: 4 Cu at 2.48 Å, 4 Ga at 2.48 Å, 4 Ni at 2.66 Å

2) Fm-3m, 45.9 Å³ per formula unit, energy above the lowest 4.3 kJ/mol
   Ga: 8 Ni at 2.46 Å, 6 Cu at 2.84 Å
   Cu: 8 Ni at 2.46 Å, 6 Ga at 2.84 Å
   Ni: 4 Ga at 2.46 Å, 4 Cu at 2.46 Å, 6 Ni at 2.84 Å

---

Ni2FeS4 polymorphs (±1.1 kcal/mol)

a) Imma, 104.1 Å³ per formula unit, energy above the lowest 0.0 kcal/mol; a = 6.536 Å, b = 6.740 Å, c = 9.451 Å
   Fe (0.750, 0.750, 0.750): 6 S at 2.27 Å
   Ni (0.500, 0.250, 0.872): 4 S at 2.17 Å
   Ni (0.000, 0.000, 0.000): 6 S at 2.28 Å
   S (0.765, 0.250, 0.010): 3 Ni at 2.17–2.28 Å, 1 Fe at 2.27 Å
   S (0.500, 0.517, 0.742): 2 Ni at 2.18–2.29 Å, 2 Fe at 2.27 Å

b) Fd-3m, 108.9 Å³ per formula unit, energy above the lowest 4.8 kcal/mol; a = 9.551 Å; origin choice 2
   Fe (0.125, 0.125, 0.125): 4 S at 2.21 Å
   Ni (0.500, 0.500, 0.500): 6 S at 2.31 Å
   S (0.258, 0.258, 0.258): 1 Fe at 2.21 Å, 3 Ni at 2.31 Å